Relaxed crystal structures (calculated, machine-learned potential, ±5 kJ/mol per atom)

### BaSr7Ti8O24
Space group Pm-3m (No. 221), 40 atoms in the conventional cell
Cell: a = 7.798 Å
Ba ×1; neighbours 12 O at 2.79 Å
Sr ×3; neighbours 12 O at 2.76 Å
Sr ×3; neighbours 12 O at 2.72–2.76 Å
Sr ×1; neighbours 12 O at 2.74 Å
Ti ×8; neighbours 6 O at 1.94–1.96 Å
O ×12; neighbours 2 Ti at 1.96 Å, 3 Sr at 2.72–2.76 Å, 1 Ba at 2.79 Å
O ×12; neighbours 2 Ti at 1.94 Å, 4 Sr at 2.74–2.77 Å
Volume 474.2 Å³ per formula unit, formation energy -13392 kJ/mol
Same arrangement of atoms: La7SmMn8O24, La7YAl8O24, La7SmFe8O24, CsNa7Ta8O24

### CoB10C12H21
Space group P-1 (No. 2), 88 atoms in the conventional cell
Cell: a = 7.147 Å, b = 9.113 Å, c = 12.674 Å, α = 101.03 °, β = 100.69 °, γ = 102.23 °
Co ×2; neighbours 6 C at 2.01–2.14 Å, 2 B at 2.12–2.17 Å
B ×2; neighbours 1 H at 1.19 Å, 1 C at 1.53 Å, 2 B at 1.79 Å
B ×2; neighbours 1 H at 1.19 Å, 2 C at 1.54–1.69 Å, 2 B at 1.81–1.95 Å
B ×2; neighbours 1 H at 1.19 Å, 1 C at 1.69 Å, 3 B at 1.80–1.95 Å
B ×2; neighbours 1 H at 1.19 Å, 4 B at 1.74–1.81 Å, 1 Co at 2.17 Å
B ×2; neighbours 1 H at 1.19 Å, 1 C at 1.70 Å, 3 B at 1.73–1.81 Å
B ×2; neighbours 1 H at 1.19 Å, 5 B at 1.74–1.88 Å
B ×2; neighbours 1 H at 1.19 Å, 4 B at 1.76–1.79 Å, 1 Co at 2.12 Å
B ×2; neighbours 1 H at 1.18 Å, 1 C at 1.68 Å, 4 B at 1.74–1.80 Å
B ×2; neighbours 1 H at 1.18 Å, 1 C at 1.67 Å, 4 B at 1.73–1.78 Å
B ×2; neighbours 1 H at 1.19 Å, 5 B at 1.74–1.79 Å
H ×2; neighbours 1 C at 1.08 Å
H ×2; neighbours 1 B at 1.19 Å
H ×2; neighbours 1 B at 1.19 Å
H ×2; neighbours 1 B at 1.19 Å
H ×2; neighbours 1 B at 1.19 Å
H ×2; neighbours 1 B at 1.19 Å
H ×2; neighbours 1 B at 1.19 Å
H ×2; neighbours 1 B at 1.19 Å
H ×2; neighbours 1 B at 1.18 Å
H ×2; neighbours 1 B at 1.18 Å
H ×2; neighbours 1 B at 1.19 Å
H ×2; neighbours 1 C at 1.08 Å
H ×2; neighbours 1 C at 1.08 Å
H ×2; neighbours 1 C at 1.08 Å
H ×2; neighbours 1 C at 1.08 Å
H ×2; neighbours 1 C at 1.08 Å
H ×2; neighbours 1 C at 1.08 Å
H ×2; neighbours 1 C at 1.08 Å
H ×2; neighbours 1 C at 1.09 Å
H ×2; neighbours 1 C at 1.09 Å
H ×2; neighbours 1 C at 1.09 Å
C ×2; neighbours 1 H at 1.08 Å, 3 B at 1.53–1.69 Å, 1 Co at 2.01 Å
C ×2; neighbours 1 C at 1.52 Å, 4 B at 1.67–1.70 Å
C ×2; neighbours 3 C at 1.42–1.44 Å, 1 Co at 2.14 Å
C ×2; neighbours 1 H at 1.08 Å, 2 C at 1.43 Å, 1 Co at 2.03 Å
C ×2; neighbours 1 H at 1.08 Å, 2 C at 1.42 Å, 1 Co at 2.02 Å
C ×2; neighbours 1 H at 1.08 Å, 2 C at 1.42–1.44 Å, 1 Co at 2.06 Å
C ×2; neighbours 3 C at 1.42–1.44 Å, 1 Co at 2.14 Å
C ×2; neighbours 1 H at 1.08 Å, 2 C at 1.37–1.42 Å
C ×2; neighbours 1 H at 1.08 Å, 2 C at 1.37–1.43 Å
C ×2; neighbours 1 H at 1.08 Å, 2 C at 1.37–1.43 Å
C ×2; neighbours 1 H at 1.08 Å, 2 C at 1.37–1.42 Å
C ×2; neighbours 3 H at 1.09 Å, 1 C at 1.52 Å
Volume 384.8 Å³ per formula unit, formation energy -234 kJ/mol

Relaxed crystal structure (±3 kJ/mol per atom)

KHoMo2O8
Space group Pbcn (No. 60), 48 atoms in the conventional cell
Cell: a = 5.055 Å, b = 18.076 Å, c = 7.893 Å
K ×4 at 0.0000 0.2283 0.7500; neighbours 8 O at 2.67–3.37 Å
Ho ×4 at 0.0000 0.9946 0.7500; neighbours 8 O at 2.27–2.48 Å
Mo ×8 at 0.0210 0.6015 0.5152; neighbours 6 O at 1.72–2.70 Å
O ×8 at 0.1102 0.6891 0.9787; neighbours 1 Mo at 1.72 Å, 2 K at 2.67–2.77 Å
O ×8 at 0.2693 0.8992 0.8367; neighbours 1 Mo at 1.76 Å, 1 Ho at 2.30 Å, 1 K at 3.37 Å
O ×8 at 0.2501 0.9665 0.5046; neighbours 2 Mo at 1.85–2.70 Å, 2 Ho at 2.37–2.48 Å
O ×8 at 0.2420 0.5945 0.6916; neighbours 2 Mo at 1.79–2.67 Å, 1 Ho at 2.27 Å, 1 K at 2.79 Å
Volume 180.3 Å³ per formula unit, formation energy -2969 kJ/mol